## Crystal structures (computed, machine-learned potential, ±0.03 eV per atom)

Li4FeVW2O12
Space group P1 (No. 1), 20 atoms in the conventional cell
Cell: a = 5.044 Å, b = 5.357 Å, c = 7.353 Å, α = 85.07 °, β = 89.83 °, γ = 89.84 °
Li ×1; neighbours 6 O at 1.99–2.30 Å
Li ×1; neighbours 3 O at 1.95–1.98 Å
Li ×1; neighbours 6 O at 1.93–2.33 Å
Li ×1; neighbours 6 O at 1.97–2.36 Å
V ×1; neighbours 6 O at 1.70–2.14 Å
Fe ×1; neighbours 6 O at 1.97–2.03 Å
W ×1; neighbours 6 O at 1.79–2.20 Å
W ×1; neighbours 6 O at 1.79–2.20 Å
O ×1; neighbours 1 W at 1.79 Å, 1 Li at 2.01 Å, 1 V at 2.14 Å
O ×1; neighbours 1 W at 1.89 Å, 2 Li at 1.95–2.32 Å, 1 Fe at 2.00 Å
O ×1; neighbours 1 W at 1.88 Å, 2 Li at 1.97–2.30 Å, 1 Fe at 2.01 Å
O ×1; neighbours 1 V at 1.71 Å, 1 Li at 2.00 Å, 1 W at 2.15 Å
O ×1; neighbours 1 W at 1.88 Å, 2 Li at 1.93–2.22 Å, 1 Fe at 2.01 Å
O ×1; neighbours 1 W at 1.79 Å, 1 Li at 2.02 Å, 1 V at 2.13 Å
O ×1; neighbours 1 V at 1.71 Å, 2 Li at 2.00–2.30 Å, 1 W at 2.20 Å
O ×1; neighbours 1 W at 1.90 Å, 3 Li at 1.99–2.36 Å, 1 Fe at 1.99 Å
O ×1; neighbours 1 W at 1.79 Å, 1 Li at 1.98 Å, 1 V at 2.14 Å
O ×1; neighbours 1 W at 1.92 Å, 3 Li at 1.95–2.33 Å, 1 Fe at 1.97 Å
O ×1; neighbours 1 W at 1.86 Å, 2 Li at 1.99–2.16 Å, 1 Fe at 2.03 Å
O ×1; neighbours 1 V at 1.70 Å, 1 Li at 1.98 Å, 1 W at 2.20 Å
Volume 197.9 Å³ per formula unit, formation energy -45.21 eV per formula unit

Li6Fe5WO12
Space group P1 (No. 1), 24 atoms in the conventional cell
Cell: a = 5.012 Å, b = 5.035 Å, c = 10.147 Å, α = 94.72 °, β = 94.79 °, γ = 119.84 °
Li ×1; neighbours 6 O at 2.09–2.32 Å
Li ×1; neighbours 6 O at 2.02–2.25 Å
Li ×1; neighbours 6 O at 2.02–2.29 Å
Li ×1; neighbours 6 O at 2.08–2.23 Å
Li ×1; neighbours 6 O at 2.08–2.23 Å
Li ×1; neighbours 6 O at 2.04–2.19 Å
Fe ×1; neighbours 6 O at 2.02–2.25 Å, 1 W at 2.55 Å, 1 Fe at 2.64 Å
Fe ×1; neighbours 6 O at 2.01–2.04 Å
Fe ×1; neighbours 6 O at 2.02–2.25 Å, 1 W at 2.56 Å, 1 Fe at 2.64 Å
Fe ×1; neighbours 6 O at 2.01–2.04 Å
Fe ×1; neighbours 6 O at 2.01–2.04 Å
W ×1; neighbours 6 O at 1.96–2.07 Å, 2 Fe at 2.55 Å
O ×1; neighbours 2 Fe at 2.04 Å, 1 W at 2.07 Å, 3 Li at 2.08–2.32 Å
O ×1; neighbours 1 W at 1.99 Å, 2 Fe at 2.08–2.18 Å, 3 Li at 2.14–2.22 Å
O ×1; neighbours 3 Fe at 2.02–2.04 Å, 3 Li at 2.12–2.23 Å
O ×1; neighbours 3 Fe at 2.01–2.03 Å, 3 Li at 2.16–2.25 Å
O ×1; neighbours 3 Fe at 2.01–2.04 Å, 3 Li at 2.13–2.19 Å
O ×1; neighbours 1 W at 1.96 Å, 2 Fe at 2.02–2.25 Å, 3 Li at 2.08–2.12 Å
O ×1; neighbours 1 W at 1.99 Å, 2 Fe at 2.08–2.18 Å, 3 Li at 2.12–2.29 Å
O ×1; neighbours 3 Fe at 2.02–2.04 Å, 3 Li at 2.12–2.21 Å
O ×1; neighbours 3 Fe at 2.01–2.04 Å, 3 Li at 2.09–2.23 Å
O ×1; neighbours 3 Fe at 2.02–2.04 Å, 3 Li at 2.12–2.17 Å
O ×1; neighbours 1 W at 1.96 Å, 2 Fe at 2.02–2.25 Å, 3 Li at 2.08–2.11 Å
O ×1; neighbours 1 W at 1.98 Å, 3 Li at 2.02–2.04 Å, 2 Fe at 2.07 Å
Volume 219.0 Å³ per formula unit, formation energy -46.37 eV per formula unit

Li7Fe3W2O16
Space group Cm (No. 8), 56 atoms in the conventional cell
Cell: a = 10.274 Å, b = 5.620 Å, c = 9.524 Å, β = 91.01 °
Li ×4; neighbours 6 O at 1.94–2.29 Å
Li ×2; neighbours 4 O at 1.92–2.01 Å
Li ×2; neighbours 4 O at 1.85–1.94 Å
Li ×2; neighbours 4 O at 1.80–2.00 Å
Li ×2; neighbours 6 O at 1.99–2.11 Å
Li ×2; neighbours 4 O at 1.88–2.01 Å
Fe ×2; neighbours 6 O at 1.75–2.07 Å
Fe ×4; neighbours 6 O at 1.84–2.38 Å
W ×2; neighbours 6 O at 1.76–2.38 Å
W ×2; neighbours 6 O at 1.74–2.46 Å
O ×4; neighbours 1 W at 1.80 Å, 2 Li at 1.95–1.99 Å, 1 Fe at 2.38 Å
O ×2; neighbours 1 W at 1.76 Å, 3 Li at 1.88–2.04 Å
O ×2; neighbours 1 Fe at 1.76 Å, 3 Li at 1.97 Å
O ×2; neighbours 1 Fe at 1.75 Å, 3 Li at 1.80–1.94 Å
O ×2; neighbours 2 Fe at 1.84 Å, 2 Li at 1.85–2.02 Å
O ×4; neighbours 1 Fe at 1.84 Å, 2 Li at 1.90–2.29 Å, 1 W at 2.03 Å
O ×2; neighbours 1 W at 1.74 Å, 3 Li at 1.94–2.09 Å
O ×2; neighbours 2 Fe at 1.91 Å, 1 Li at 2.00 Å, 1 W at 2.38 Å
O ×4; neighbours 2 Li at 1.92–2.05 Å, 1 Fe at 1.94 Å, 1 W at 1.95 Å
O ×2; neighbours 2 Fe at 1.84 Å, 2 Li at 2.01–2.11 Å
O ×4; neighbours 1 W at 1.87 Å, 2 Li at 1.91–2.08 Å, 1 Fe at 2.07 Å
O ×2; neighbours 2 Fe at 1.90 Å, 1 Li at 2.01 Å, 1 W at 2.46 Å
Volume 274.9 Å³ per formula unit, formation energy -54.24 eV per formula unit

Li2FeW2O8
Space group P-1 (No. 2), 13 atoms in the conventional cell
Cell: a = 4.899 Å, b = 5.611 Å, c = 5.873 Å, α = 109.87 °, β = 91.15 °, γ = 114.69 °
Li ×2; neighbours 6 O at 1.96–2.40 Å
Fe ×1; neighbours 6 O at 2.09–2.12 Å
W ×2; neighbours 6 O at 1.76–2.27 Å
O ×2; neighbours 2 W at 1.84–2.27 Å, 2 Li at 2.01–2.08 Å
O ×2; neighbours 1 W at 1.80 Å, 2 Li at 1.96–2.40 Å, 1 Fe at 2.09 Å
O ×2; neighbours 2 W at 2.00–2.06 Å, 1 Fe at 2.12 Å, 1 Li at 2.29 Å
O ×2; neighbours 1 W at 1.76 Å, 1 Li at 1.99 Å, 1 Fe at 2.12 Å
Volume 135.4 Å³ per formula unit, formation energy -29.11 eV per formula unit

Li9Fe3W7O28
Space group R3m (No. 160), 141 atoms in the conventional cell
Cell: a = 11.797 Å, c = 14.454 Å
Li ×18; neighbours 6 O at 1.95–2.47 Å
Li ×9; neighbours 5 O at 1.94–2.24 Å
Fe ×9; neighbours 6 O at 2.01–2.42 Å
W ×9; neighbours 4 O at 1.76–1.79 Å
W ×9; neighbours 6 O at 1.77–2.14 Å
W ×3; neighbours 6 O at 1.83–2.18 Å
O ×9; neighbours 1 W at 1.77 Å, 3 Li at 2.05–2.24 Å
O ×9; neighbours 1 W at 1.83 Å, 1 Fe at 2.01 Å, 2 Li at 2.20 Å
O ×18; neighbours 1 W at 1.79 Å, 1 Li at 1.95 Å, 1 Fe at 2.02 Å
O ×9; neighbours 1 W at 1.76 Å, 2 Li at 1.96 Å
O ×9; neighbours 3 W at 2.14–2.18 Å, 1 Fe at 2.42 Å, 2 Li at 2.47 Å
O ×18; neighbours 1 W at 1.80 Å, 2 Li at 2.05–2.24 Å, 1 Fe at 2.15 Å
O ×3; neighbours 3 W at 2.13 Å
O ×9; neighbours 1 W at 1.76 Å, 2 Li at 1.94 Å
Volume 580.7 Å³ per formula unit, formation energy -103.31 eV per formula unit

LiFeW2O8
Space group C2/c (No. 15), 48 atoms in the conventional cell
Cell: a = 9.244 Å, b = 11.379 Å, c = 4.876 Å, β = 90.44 °
Li ×4; neighbours 6 O at 2.04–2.28 Å
Fe ×4; neighbours 6 O at 1.95–2.08 Å
W ×8; neighbours 6 O at 1.78–2.20 Å
O ×8; neighbours 2 W at 1.95–2.20 Å, 1 Fe at 1.95 Å
O ×8; neighbours 1 W at 1.79 Å, 1 Fe at 1.99 Å, 1 Li at 2.28 Å
O ×8; neighbours 2 W at 1.86–2.08 Å, 1 Li at 2.04 Å
O ×8; neighbours 1 W at 1.78 Å, 1 Fe at 2.08 Å, 1 Li at 2.11 Å
Volume 128.2 Å³ per formula unit, formation energy -26.23 eV per formula unit